# Relaxed crystal structure (calculated, from a machine-learned potential, ±0.03 eV per atom)

Ba10MgAs6Cl2O24
Space group P1 (No. 1), 43 atoms in the conventional cell
Cell: a = 7.728 Å, b = 10.497 Å, c = 10.671 Å, α = 118.16 °, β = 90.71 °, γ = 90.20 °
Ba ×1 at 0.4965 0.6642 0.3483; neighbours 8 O at 2.60–3.07 Å
Ba ×1 at 0.4890 0.2626 0.6144; neighbours 8 O at 2.43–3.47 Å
Ba ×1 at 0.2525 0.2677 0.0013; neighbours 6 O at 2.63–2.94 Å, 2 Cl at 3.18–3.36 Å
Ba ×1 at 0.0248 0.3604 0.6920; neighbours 8 O at 2.54–3.21 Å
Ba ×1 at 0.2536 0.9941 0.2387; neighbours 6 O at 2.62–2.84 Å, 2 Cl at 3.27–3.35 Å
Ba ×1 at 0.2595 0.7388 0.7508; neighbours 7 O at 2.60–3.32 Å, 2 Cl at 3.33–3.53 Å
Ba ×1 at 0.7452 0.2689 0.2626; neighbours 6 O at 2.65–2.88 Å, 2 Cl at 3.22–3.66 Å
Ba ×1 at 0.7884 0.8038 0.0444; neighbours 8 O at 2.51–3.60 Å, 2 Cl at 3.09–3.23 Å
Ba ×1 at 0.0004 0.6680 0.3458; neighbours 9 O at 2.74–2.94 Å
Ba ×1 at 0.7576 0.9964 0.7440; neighbours 7 O at 2.66–3.64 Å, 2 Cl at 3.24–3.28 Å
Mg ×1 at 0.5001 0.5799 0.8718; neighbours 4 O at 1.86–2.00 Å
As ×1 at 0.1922 0.6158 0.0344; neighbours 3 O at 1.74–1.81 Å
As ×1 at 0.7602 0.0171 0.3900; neighbours 4 O at 1.68–1.70 Å
As ×1 at 0.7595 0.6052 0.6505; neighbours 4 O at 1.68–1.70 Å
As ×1 at 0.2453 0.9630 0.6012; neighbours 4 O at 1.68 Å
As ×1 at 0.7365 0.3862 0.9730; neighbours 4 O at 1.68–1.71 Å
As ×1 at 0.2398 0.3914 0.3671; neighbours 4 O at 1.68 Å
Cl ×1 at 0.0237 0.0083 0.9862; neighbours 6 Ba at 3.09–3.66 Å
Cl ×1 at 0.5213 0.0198 0.0073; neighbours 6 Ba at 3.22–3.53 Å
O ×1 at 0.9107 0.0516 0.2973; neighbours 1 As at 1.68 Å, 3 Ba at 2.73–2.87 Å
O ×1 at 0.2312 0.1444 0.6906; neighbours 1 As at 1.68 Å, 3 Ba at 2.67–2.94 Å
O ×1 at 0.4284 0.9072 0.6488; neighbours 1 As at 1.69 Å, 3 Ba at 2.72–3.07 Å
O ×1 at 0.7949 0.1069 0.5671; neighbours 1 As at 1.68 Å, 3 Ba at 2.66–2.93 Å
O ×1 at 0.5704 0.2695 0.8946; neighbours 1 As at 1.69 Å, 3 Ba at 2.72–3.01 Å
O ×1 at 0.7394 0.8377 0.3301; neighbours 1 As at 1.69 Å, 3 Ba at 2.68–2.93 Å
O ×1 at 0.7333 0.4704 0.1521; neighbours 1 As at 1.69 Å, 3 Ba at 2.82–2.94 Å
O ×1 at 0.7186 0.5105 0.9125; neighbours 1 As at 1.71 Å, 1 Mg at 1.96 Å, 3 Ba at 2.76–3.47 Å
O ×1 at 0.2575 0.8958 0.4234; neighbours 1 As at 1.69 Å, 3 Ba at 2.62–2.90 Å
O ×1 at 0.0630 0.3648 0.2621; neighbours 1 As at 1.69 Å, 3 Ba at 2.65–2.92 Å
O ×1 at 0.9198 0.2929 0.9086; neighbours 1 As at 1.68 Å, 3 Ba at 2.80–3.02 Å
O ×1 at 0.2585 0.5507 0.1510; neighbours 1 As at 1.75 Å, 3 Ba at 2.60–2.74 Å
O ×1 at 0.7340 0.4237 0.5581; neighbours 1 As at 1.69 Å, 3 Ba at 2.79–2.89 Å
O ×1 at 0.0605 0.7572 0.1461; neighbours 1 As at 1.74 Å, 3 Ba at 2.51–2.75 Å
O ×1 at 0.3820 0.7195 0.0402; neighbours 1 As at 1.81 Å, 1 Mg at 1.94 Å, 3 Ba at 2.84–3.32 Å
O ×1 at 0.7501 0.6774 0.5395; neighbours 1 As at 1.68 Å, 3 Ba at 2.77–3.01 Å
O ×1 at 0.0721 0.8841 0.6320; neighbours 1 As at 1.69 Å, 3 Ba at 2.74–2.86 Å
O ×1 at 0.4178 0.3511 0.2650; neighbours 1 As at 1.69 Å, 3 Ba at 2.67–3.03 Å
O ×1 at 0.3219 0.4803 0.7441; neighbours 1 Mg at 1.86 Å, 3 Ba at 2.43–2.73 Å
O ×1 at 0.9452 0.6411 0.7455; neighbours 1 As at 1.68 Å, 3 Ba at 2.62–3.09 Å
O ×1 at 0.2262 0.2839 0.4439; neighbours 1 As at 1.68 Å, 3 Ba at 2.79–2.86 Å
O ×1 at 0.6078 0.6856 0.7780; neighbours 1 As at 1.70 Å, 1 Mg at 2.00 Å, 3 Ba at 2.79–3.64 Å
O ×1 at 0.5763 0.0790 0.3502; neighbours 1 As at 1.70 Å, 4 Ba at 2.66–3.60 Å
O ×1 at 0.2509 0.5719 0.4768; neighbours 1 As at 1.69 Å, 3 Ba at 2.60–2.83 Å
Volume 763.1 Å³ per formula unit, formation energy -113.54 eV per formula unit


# Mixtures of solids and their lowest-energy products at 0 K

3 AsCl5 + 5 Pr ⟶ 3 As + 5 PrCl3   -999 ± 10 kcal/mol
CdF2 + Pt: no products of lower energy found
2 H2Se + W ⟶ 2 H2 + WSe2   -44 ± 9 kcal/mol
BeTe + Tm2Te3: no products of lower energy found


2 AsCl3 + 3 CsCl -> Cs3As2Cl9   -83 ± 10 kJ/mol
GdBr3 + 3 K -> Gd + 3 KBr   -350 ± 13 kJ/mol
3 PbCl2 + 2 Nd -> 3 Pb + 2 NdCl3   -999 ± 20 kJ/mol


AsCl5 + CrCl3: no products of lower energy found
CrBr3 + 3 K -> Cr + 3 KBr   -773 ± 13 kJ/mol
AgBr + AuBr3: no products of lower energy found
HoF3 + Ag: no products of lower energy found
SbBr3 + Ru: no products of lower energy found
GdN + Mg3N2: no products of lower energy found